Polymorphs of Na2CuP2O7 (calculated, ±7 meV/atom)

a) C2/c, 150.7 Å³ per formula unit, relative energy 0 meV/atom
   Na: 6 O at 2.29–2.61 Å
   Cu: 4 O at 1.90–1.96 Å
   P: 4 O at 1.49–1.61 Å
   O: 1 to 2 P at 1.49–1.61 Å, 0 to 1 Cu at 1.90–1.96 Å, 0 to 3 Na at 2.29–2.61 Å

b) P2_1/c, 148.6 Å³ per formula unit, relative energy 5 meV/atom
   Na: 6 to 8 O at 2.23–2.99 Å
   Cu: 5 O at 1.94–2.37 Å
   P: 4 O at 1.48–1.63 Å
   O: 1 to 2 P at 1.48–1.63 Å, 0 to 1 Cu at 1.94–2.37 Å, 0 to 3 Na at 2.23–2.99 Å